## Relaxed crystal structure (computed, from a machine-learned potential, ±0.05 eV/atom)

### Ti2VIr
Space group Fm-3m (No. 225), 16 atoms in the conventional cell
Cell: a = 6.188 Å
Ti ×8 at 0.7500 0.7500 0.7500; neighbours 4 Ir at 2.68 Å, 4 V at 2.68 Å, 6 Ti at 3.09 Å
V ×4 at 0.5000 0.5000 0.0000; neighbours 8 Ti at 2.68 Å, 6 Ir at 3.09 Å
Ir ×4 at 0.0000 0.5000 0.0000; neighbours 8 Ti at 2.68 Å, 6 V at 3.09 Å
Volume 59.2 Å³ per formula unit, formation energy −0.523 eV/atom